Relaxed crystal structures (calculated, from a machine-learned potential, ±0.7 kcal/mol per atom)

Sr4Hf3O10
Space group Cmce (No. 64), 68 atoms in the conventional cell
Cell: a = 29.513 Å, b = 5.716 Å, c = 5.716 Å
Sr ×8 at 0.0697 0.5000 0.5000; neighbours 12 O at 2.59–3.22 Å
Sr ×8 at 0.2943 0.0000 0.5000; neighbours 9 O at 2.44–3.12 Å
Hf ×4 at 0.5000 0.5000 0.5000; neighbours 6 O at 2.07 Å
Hf ×8 at 0.1411 0.0000 0.5000; neighbours 6 O at 2.06–2.09 Å
O ×8 at 0.0702 0.0000 0.5000; neighbours 2 Hf at 2.07–2.09 Å, 4 Sr at 2.86 Å
O ×8 at 0.2115 0.0000 0.5000; neighbours 1 Hf at 2.08 Å, 5 Sr at 2.44–2.86 Å
O ×8 at 0.5000 0.1938 0.3062; neighbours 2 Hf at 2.07 Å, 4 Sr at 2.59–3.22 Å
O ×16 at 0.3602 0.8016 0.3016; neighbours 2 Hf at 2.06 Å, 4 Sr at 2.52–3.20 Å
Volume 241.0 Å³ per formula unit, formation energy -1429 kcal/mol

SrHfO3
Space group Cmcm (No. 63), 40 atoms in the conventional cell
Cell: a = 8.106 Å, b = 8.200 Å, c = 8.165 Å
Sr ×4 at 0.0000 0.5106 0.2500; neighbours 12 O at 2.50–3.23 Å
Sr ×4 at 0.0000 0.0068 0.2500; neighbours 12 O at 2.67–3.39 Å
Hf ×8 at 0.7500 0.7500 0.5000; neighbours 6 O at 2.07 Å
O ×8 at 0.2053 0.7457 0.2500; neighbours 2 Hf at 2.07 Å, 4 Sr at 2.55–3.23 Å
O ×8 at 0.0000 0.2853 0.0433; neighbours 2 Hf at 2.08 Å, 4 Sr at 2.50–3.39 Å
O ×8 at 0.7879 0.0000 0.5000; neighbours 2 Hf at 2.07 Å, 4 Sr at 2.67–3.10 Å
Volume 67.8 Å³ per formula unit, formation energy -430 kcal/mol

SrHfO3
Space group I4/mcm (No. 140), 20 atoms in the conventional cell
Cell: a = 5.725 Å, c = 8.279 Å
Sr ×4 at 0.5000 0.0000 0.2500; neighbours 12 O at 2.60–3.22 Å
Hf ×4 at 0.5000 0.5000 0.0000; neighbours 6 O at 2.07 Å
O ×8 at 0.1947 0.6947 0.0000; neighbours 2 Hf at 2.07 Å, 4 Sr at 2.60–3.22 Å
O ×4 at 0.5000 0.5000 0.2500; neighbours 2 Hf at 2.07 Å, 4 Sr at 2.86 Å
Volume 67.8 Å³ per formula unit, formation energy -430 kcal/mol
Same arrangement of atoms: KMnF3, BaTbO3, SrSnO3, Cr3AsN

Sr2Hf7O16
Space group R-3 (No. 148), 75 atoms in the conventional cell
Cell: a = 6.360 Å, c = 26.617 Å
Sr ×6 at 0.3333 0.6667 0.3329; neighbours 8 O at 2.55–2.60 Å
Hf ×3 at 0.0000 0.0000 0.0000; neighbours 6 O at 2.09 Å
Hf ×18 at 0.3700 0.0024 0.1152; neighbours 7 O at 2.02–2.30 Å
O ×6 at 0.6667 0.3333 0.0970; neighbours 3 Hf at 2.06 Å, 1 Sr at 2.59 Å
O ×18 at 0.2792 0.0050 0.0424; neighbours 2 Hf at 2.02–2.09 Å, 2 Sr at 2.57–2.60 Å
O ×18 at 0.3924 0.0466 0.1967; neighbours 4 Hf at 2.14–2.30 Å
O ×6 at 0.3333 0.6667 0.0963; neighbours 3 Hf at 2.09 Å, 1 Sr at 2.55 Å
Volume 310.8 Å³ per formula unit, formation energy -2201 kcal/mol
Same arrangement of atoms: Ba2Zr7O16, Ca2Hf7O16, Sr2Zr7O16, Ba2Hf7O16

Sr3Hf2O7
Space group I4/mmm (No. 139), 24 atoms in the conventional cell
Cell: a = 4.098 Å, c = 20.848 Å
Sr ×2 at 0.5000 0.5000 0.0000; neighbours 12 O at 2.89 Å
Sr ×4 at 0.0000 0.0000 0.6864; neighbours 9 O at 2.40–2.91 Å
Hf ×4 at 0.0000 0.0000 0.9004; neighbours 6 O at 2.05–2.08 Å
O ×2 at 0.0000 0.0000 0.0000; neighbours 2 Hf at 2.08 Å, 4 Sr at 2.90 Å
O ×8 at 0.0000 0.5000 0.5978; neighbours 2 Hf at 2.05 Å, 4 Sr at 2.76–2.89 Å
O ×4 at 0.0000 0.0000 0.8013; neighbours 1 Hf at 2.07 Å, 5 Sr at 2.40–2.91 Å
Volume 175.0 Å³ per formula unit, formation energy -994 kcal/mol
Same arrangement of atoms: K3Mg2Cl7, K3Mn2F7, Sr3Mn2O7, Sr3Ru2O7

Sr2TbHfO6
Space group Fm-3m (No. 225), 40 atoms in the conventional cell
Cell: a = 8.345 Å
Sr ×8 at 0.2500 0.2500 0.7500; neighbours 12 O at 2.95 Å
Tb ×4 at 0.0000 0.5000 0.5000; neighbours 6 O at 2.12 Å
Hf ×4 at 0.0000 0.5000 0.0000; neighbours 6 O at 2.06 Å
O ×24 at 0.7463 0.5000 0.5000; neighbours 1 Hf at 2.06 Å, 1 Tb at 2.12 Å, 4 Sr at 2.95 Å
Volume 145.3 Å³ per formula unit, formation energy -797 kcal/mol
Same arrangement of atoms: K2LaAuCl6, Cs2AgSbI6, LiTl2InF6, Sr2NdBiO6

Sr2HfTiO6
Space group C2/m (No. 12), 20 atoms in the conventional cell
Cell: a = 9.740 Å, b = 5.632 Å, c = 5.660 Å, β = 125.42 °
Sr ×4 at 0.2495 0.0000 0.7459; neighbours 12 O at 2.53–3.13 Å
Hf ×2 at 0.0000 0.0000 0.0000; neighbours 6 O at 2.06 Å
Ti ×2 at 0.0000 0.5000 0.5000; neighbours 6 O at 1.96 Å
O ×8 at 0.4704 0.7563 0.7132; neighbours 1 Ti at 1.96 Å, 1 Hf at 2.06 Å, 4 Sr at 2.64–3.00 Å
O ×4 at 0.7429 0.0000 0.7993; neighbours 1 Ti at 1.96 Å, 1 Hf at 2.06 Å, 4 Sr at 2.53–3.13 Å
Volume 126.5 Å³ per formula unit, formation energy -828 kcal/mol

Sr4HfTi3O12
Space group Cmmm (No. 65), 40 atoms in the conventional cell
Cell: a = 7.888 Å, b = 15.752 Å, c = 3.962 Å
Sr ×8 at 0.7423 0.1279 0.5000; neighbours 12 O at 2.67–2.86 Å
Hf ×2 at 0.5000 0.5000 0.0000; neighbours 6 O at 1.98–2.06 Å
Ti ×4 at 0.5000 0.2491 0.0000; neighbours 6 O at 1.90–1.98 Å
Ti ×2 at 0.5000 0.0000 0.0000; neighbours 6 O at 1.90–1.98 Å
O ×4 at 0.5000 0.1249 0.0000; neighbours 2 Ti at 1.96 Å, 4 Sr at 2.75 Å
O ×4 at 0.0000 0.1306 0.0000; neighbours 1 Ti at 1.90 Å, 1 Hf at 2.06 Å, 4 Sr at 2.84 Å
O ×4 at 0.7500 0.2500 0.0000; neighbours 2 Ti at 1.97 Å, 4 Sr at 2.76 Å
O ×4 at 0.2414 0.5000 0.0000; neighbours 1 Ti at 1.90 Å, 1 Hf at 2.04 Å, 4 Sr at 2.83 Å
O ×4 at 0.5000 0.2467 0.5000; neighbours 2 Ti at 1.98 Å, 4 Sr at 2.67–2.83 Å
O ×2 at 0.5000 0.0000 0.5000; neighbours 2 Ti at 1.98 Å, 4 Sr at 2.78 Å
O ×2 at 0.5000 0.5000 0.5000; neighbours 2 Hf at 1.98 Å, 4 Sr at 2.86 Å
Volume 246.1 Å³ per formula unit, formation energy -1622 kcal/mol